Crystal structures (computed, from a machine-learned potential, ±0.05 eV/atom)

K2ZnSi2O6
Space group C222_1 (No. 20), 44 atoms in the conventional cell
Cell: a = 6.244 Å, b = 9.516 Å, c = 10.411 Å
K ×8; neighbours 9 O at 2.72–3.28 Å
Zn ×4; neighbours 4 O at 1.92–1.96 Å
Si ×8; neighbours 4 O at 1.60–1.67 Å
O ×4; neighbours 2 Si at 1.64 Å, 2 K at 3.28 Å
O ×8; neighbours 1 Si at 1.60 Å, 1 Zn at 1.96 Å, 3 K at 2.72–2.96 Å
O ×4; neighbours 2 Si at 1.67 Å, 4 K at 3.11–3.27 Å
O ×8; neighbours 1 Si at 1.60 Å, 1 Zn at 1.92 Å, 3 K at 2.72–2.91 Å
Volume 154.6 Å³ per formula unit, formation energy -2.719 eV/atom

---

ZnN2O8
Space group P2_1/c (No. 14), 22 atoms in the conventional cell
Cell: a = 5.923 Å, b = 5.675 Å, c = 8.389 Å, β = 96.69 °
Zn ×2; neighbours 6 O at 2.03–2.27 Å
N ×4; neighbours 3 O at 1.22–1.28 Å
O ×4; neighbours 1 N at 1.28 Å, 1 Zn at 2.07 Å
O ×4; neighbours 1 N at 1.22 Å
O ×4; neighbours 1 N at 1.26 Å, 1 Zn at 2.03 Å
O ×4; neighbours 1 Zn at 2.27 Å
Volume 140.0 Å³ per formula unit, formation energy 0.001 eV/atom

---

Ca2CrN3
Space group Amm2 (No. 38), 24 atoms in the conventional cell
Cell: a = 4.970 Å, b = 8.057 Å, c = 10.410 Å
Ca ×2; neighbours 5 N at 2.46–2.53 Å
Ca ×4; neighbours 5 N at 2.38–2.96 Å
Ca ×2; neighbours 5 N at 2.43–2.53 Å
Cr ×2; neighbours 3 N at 1.69–1.82 Å
Cr ×2; neighbours 3 N at 1.71 Å
N ×4; neighbours 1 Cr at 1.69 Å, 3 Ca at 2.38–2.96 Å
N ×2; neighbours 1 Cr at 1.71 Å, 3 Ca at 2.43–2.49 Å
N ×2; neighbours 1 Cr at 1.82 Å, 5 Ca at 2.38–2.49 Å
N ×4; neighbours 1 Cr at 1.72 Å, 3 Ca at 2.51 Å
Volume 104.2 Å³ per formula unit, formation energy -0.426 eV/atom

---

AlNSBr3
Space group P2_1/c (No. 14), 24 atoms in the conventional cell
Cell: a = 7.486 Å, b = 9.848 Å, c = 9.721 Å, β = 115.14 °
Al ×4; neighbours 1 N at 1.95 Å, 3 Br at 2.25–2.29 Å
S ×4; neighbours 2 N at 1.65 Å, 1 S at 2.44 Å
Br ×4; neighbours 1 Al at 2.27 Å
Br ×4; neighbours 1 Al at 2.29 Å
Br ×4; neighbours 1 Al at 2.25 Å
N ×4; neighbours 2 S at 1.65 Å, 1 Al at 1.95 Å
Volume 162.2 Å³ per formula unit, formation energy -0.693 eV/atom

---

Ag3TlTe2
Space group Pm (No. 6), 6 atoms in the conventional cell
Cell: a = 4.633 Å, b = 4.756 Å, c = 7.563 Å, β = 106.51 °
Tl ×1; neighbours 1 Ag at 3.31 Å, 3 Te at 3.46 Å
Ag ×1; neighbours 4 Te at 2.85–2.88 Å, 2 Ag at 2.91 Å, 1 Tl at 3.31 Å
Ag ×1; neighbours 4 Te at 2.79–2.92 Å, 3 Ag at 2.91–2.94 Å
Ag ×1; neighbours 3 Te at 2.73–2.75 Å, 1 Ag at 2.94 Å
Te ×1; neighbours 5 Ag at 2.73–2.88 Å, 2 Tl at 3.46 Å
Te ×1; neighbours 6 Ag at 2.75–2.92 Å, 1 Tl at 3.46 Å
Volume 159.8 Å³ per formula unit, formation energy -0.129 eV/atom

---

KLaF4
Space group Pnma (No. 62), 24 atoms in the conventional cell
Cell: a = 6.272 Å, b = 3.819 Å, c = 15.562 Å
K ×4; neighbours 9 F at 2.59–3.34 Å
La ×4; neighbours 9 F at 2.34–2.55 Å
F ×4; neighbours 2 La at 2.41 Å, 2 K at 2.59–2.61 Å
F ×4; neighbours 3 La at 2.46–2.55 Å, 2 K at 3.34 Å
F ×4; neighbours 3 La at 2.46–2.50 Å, 1 K at 2.60 Å
F ×4; neighbours 1 La at 2.34 Å, 4 K at 2.72–2.74 Å
Volume 93.2 Å³ per formula unit, formation energy -3.998 eV/atom